Relaxed crystal structures (computed, ±1.2 kcal/mol per atom)

La9Ga5S21
Space group R3 (No. 146), 210 atoms in the conventional cell
Cell: a = 17.595 Å, c = 18.082 Å
La ×9 at 0.6363 0.5030 0.4169; neighbours 8 S at 2.85–3.52 Å
La ×9 at 0.9705 0.1714 0.7398; neighbours 8 S at 2.87–3.18 Å
La ×9 at 0.9683 0.1751 0.4214; neighbours 8 S at 2.86–3.69 Å
La ×9 at 0.0331 0.8322 0.5800; neighbours 8 S at 2.88–3.42 Å
La ×9 at 0.0307 0.8293 0.2419; neighbours 8 S at 2.85–3.18 Å
La ×9 at 0.3592 0.4888 0.5897; neighbours 8 S at 2.85–3.77 Å
Ga ×9 at 0.3323 0.3372 0.4417; neighbours 4 S at 2.23–2.29 Å
Ga ×9 at 0.0019 0.3382 0.6084; neighbours 4 S at 2.23–2.28 Å
Ga ×3 at 0.0000 0.0000 0.1561; neighbours 6 S at 2.46–2.57 Å
Ga ×3 at 0.0000 0.0000 0.8763; neighbours 3 S at 2.21 Å
Ga ×3 at 0.0000 0.0000 0.3806; neighbours 3 S at 2.21 Å
Ga ×3 at 0.0000 0.0000 0.6541; neighbours 6 S at 2.45–2.59 Å
S ×9 at 0.3321 0.3279 0.6517; neighbours 1 Ga at 2.23 Å, 3 La at 2.86–2.94 Å
S ×9 at 0.0022 0.3383 0.4850; neighbours 1 Ga at 2.23 Å, 3 La at 2.87–2.94 Å
S ×9 at 0.3543 0.1312 0.3269; neighbours 1 Ga at 2.28 Å, 3 La at 2.86–3.00 Å
S ×9 at 0.6809 0.7926 0.6553; neighbours 1 Ga at 2.28 Å, 3 La at 2.85–3.03 Å
S ×9 at 0.6927 0.7941 0.3230; neighbours 1 Ga at 2.27 Å, 3 La at 2.87–3.06 Å
S ×9 at 0.3097 0.2070 0.4897; neighbours 1 Ga at 2.29 Å, 3 La at 2.85–2.96 Å
S ×9 at 0.9863 0.5412 0.4920; neighbours 1 Ga at 2.27 Å, 3 La at 2.85–3.07 Å
S ×9 at 0.6438 0.8679 0.4903; neighbours 1 Ga at 2.27 Å, 3 La at 2.89–3.05 Å
S ×9 at 0.1245 0.0179 0.2310; neighbours 1 Ga at 2.46 Å, 4 La at 2.88–3.69 Å
S ×9 at 0.4639 0.6823 0.5658; neighbours 1 Ga at 2.21 Å, 4 La at 2.98–3.52 Å
S ×9 at 0.1319 0.0212 0.5754; neighbours 1 Ga at 2.59 Å, 4 La at 2.88–3.18 Å
S ×9 at 0.5362 0.3138 0.4114; neighbours 1 Ga at 2.57 Å, 4 La at 2.89–3.18 Å
S ×9 at 0.8759 0.9830 0.7278; neighbours 1 Ga at 2.45 Å, 4 La at 2.88–3.77 Å
S ×9 at 0.8675 0.9806 0.4010; neighbours 1 Ga at 2.21 Å, 4 La at 2.99–3.42 Å
Volume 808.0 Å³ per formula unit, formation energy -1561 kcal/mol

---

La2ZnGa
Space group Fm-3m (No. 225), 16 atoms in the conventional cell
Cell: a = 7.487 Å
La ×8 at 0.2500 0.2500 0.2500; neighbours 4 Ga at 3.24 Å, 4 Zn at 3.24 Å, 6 La at 3.74 Å
Zn ×4 at 0.0000 0.0000 0.5000; neighbours 8 La at 3.24 Å
Ga ×4 at 0.5000 0.0000 0.5000; neighbours 8 La at 3.24 Å
Volume 104.9 Å³ per formula unit, formation energy -44 kcal/mol

---

LiGa2
Space group C2 (No. 5), 24 atoms in the conventional cell
Cell: a = 11.249 Å, b = 6.506 Å, c = 6.912 Å, β = 122.88 °
Li ×2 at 0.0000 0.8727 0.5000; neighbours 6 Ga at 2.87–2.88 Å
Li ×4 at 0.7086 0.6679 0.0003; neighbours 8 Ga at 2.72–2.82 Å
Li ×2 at 0.0000 0.7899 0.0000; neighbours 8 Ga at 2.73–2.82 Å
Ga ×4 at 0.2223 0.3753 0.6649; neighbours 6 Ga at 2.58–2.79 Å, 3 Li at 2.75 Å
Ga ×4 at 0.5865 0.6381 0.2637; neighbours 5 Ga at 2.58–2.96 Å, 4 Li at 2.73–2.88 Å
Ga ×4 at 0.7076 0.9901 0.2634; neighbours 5 Ga at 2.59–2.96 Å, 4 Li at 2.72–2.87 Å
Ga ×4 at 0.0296 0.4953 0.7366; neighbours 5 Ga at 2.59–2.96 Å, 4 Li at 2.73–2.87 Å
Volume 53.1 Å³ per formula unit, formation energy -10 kcal/mol

---

Li5Ga4
Space group P-3m1 (No. 164), 9 atoms in the conventional cell
Cell: a = 4.333 Å, c = 8.211 Å
Li ×2 at 0.3333 0.6667 0.6175; neighbours 7 Ga at 2.64–3.06 Å, 7 Li at 2.68–3.16 Å
Li ×2 at 0.3333 0.6667 0.9467; neighbours 4 Li at 2.65–2.70 Å, 10 Ga at 2.67–3.11 Å
Li ×1 at 0.0000 0.0000 0.5000; neighbours 6 Li at 2.68 Å, 8 Ga at 2.73–3.09 Å
Ga ×2 at 0.3333 0.6667 0.2782; neighbours 11 Li at 2.64–3.11 Å, 3 Ga at 2.66 Å
Ga ×2 at 0.0000 0.0000 0.8325; neighbours 4 Ga at 2.66–2.75 Å, 10 Li at 2.67–3.09 Å
Volume 133.5 Å³ per formula unit, formation energy -71 kcal/mol

---

Li3Ga7
Space group R-3m (No. 166), 60 atoms in the conventional cell
Cell: a = 8.434 Å, c = 17.071 Å
Li ×18 at 0.4001 0.2001 0.0789; neighbours 9 Ga at 2.85–2.95 Å, 1 Li at 3.15 Å
Ga ×18 at 0.4544 0.2272 0.7187; neighbours 6 Ga at 2.51–2.69 Å, 4 Li at 2.86–2.93 Å
Ga ×18 at 0.3176 0.1588 0.8633; neighbours 6 Ga at 2.53–2.75 Å, 4 Li at 2.85–2.95 Å
Ga ×6 at 0.6667 0.3333 0.4102; neighbours 4 Ga at 2.53–2.63 Å, 3 Li at 2.92 Å
Volume 175.3 Å³ per formula unit, formation energy -53 kcal/mol

---

LiMgGa2
Space group Pmm2 (No. 25), 4 atoms in the conventional cell
Cell: a = 3.064 Å, b = 4.556 Å, c = 4.910 Å
Li ×1 at 0.5000 0.5000 0.8061; neighbours 8 Ga at 2.81–2.98 Å, 2 Mg at 2.86 Å, 2 Li at 3.06 Å
Mg ×1 at 0.5000 0.0000 0.4544; neighbours 2 Li at 2.86 Å, 8 Ga at 2.87–2.90 Å, 2 Mg at 3.06 Å
Ga ×1 at 0.0000 0.5000 0.2863; neighbours 2 Ga at 2.80 Å, 4 Li at 2.81–2.98 Å, 4 Mg at 2.87 Å
Ga ×1 at 0.0000 0.0000 0.9531; neighbours 2 Ga at 2.80 Å, 4 Li at 2.84 Å, 4 Mg at 2.89 Å
Volume 68.5 Å³ per formula unit, formation energy -19 kcal/mol


Relaxed crystal structures (±0.03 eV/atom)

LiMg14GaO16
Space group P4/mmm (No. 123), 32 atoms in the conventional cell
Cell: a = 8.360 Å, c = 4.173 Å
Li ×1; neighbours 6 O at 2.09–2.18 Å
Mg ×2; neighbours 6 O at 2.00–2.20 Å
Mg ×4; neighbours 6 O at 2.03–2.15 Å
Mg ×4; neighbours 6 O at 2.06–2.12 Å
Mg ×4; neighbours 6 O at 2.04–2.15 Å
Ga ×1; neighbours 6 O at 1.98–2.09 Å
O ×4; neighbours 5 Mg at 2.00–2.09 Å, 1 Li at 2.18 Å
O ×4; neighbours 1 Ga at 1.98 Å, 5 Mg at 2.09–2.20 Å
O ×4; neighbours 6 Mg at 2.08–2.11 Å
O ×1; neighbours 4 Mg at 2.03 Å, 2 Li at 2.09 Å
O ×2; neighbours 6 Mg at 2.06–2.15 Å
O ×1; neighbours 2 Ga at 2.09 Å, 4 Mg at 2.12 Å
Volume 291.7 Å³ per formula unit, formation energy -3.005 eV/atom

Li2Mn3GaO8
Space group C2/m (No. 12), 28 atoms in the conventional cell
Cell: a = 10.094 Å, b = 5.685 Å, c = 5.771 Å, β = 123.91 °
Li ×4; neighbours 4 O at 1.92–2.01 Å
Mn ×4; neighbours 6 O at 1.90–1.92 Å
Mn ×2; neighbours 6 O at 1.93–2.16 Å
Ga ×2; neighbours 6 O at 1.97–2.00 Å
O ×4; neighbours 3 Mn at 1.90–2.16 Å, 1 Li at 1.96 Å
O ×4; neighbours 2 Mn at 1.92 Å, 1 Ga at 2.00 Å, 1 Li at 2.01 Å
O ×8; neighbours 2 Mn at 1.92 Å, 1 Li at 1.92 Å, 1 Ga at 1.97 Å
Volume 137.4 Å³ per formula unit, formation energy -2.128 eV/atom

Li2Mn3GaO8
Space group C2/c (No. 15), 56 atoms in the conventional cell
Cell: a = 9.916 Å, b = 5.843 Å, c = 9.983 Å, β = 108.78 °
Li ×8; neighbours 4 O at 1.92–1.97 Å
Mn ×4; neighbours 6 O at 1.92–2.12 Å
Mn ×4; neighbours 6 O at 1.91 Å
Mn ×4; neighbours 6 O at 1.90–1.93 Å
Ga ×4; neighbours 6 O at 1.97–1.99 Å
O ×8; neighbours 3 Mn at 1.90–2.12 Å, 1 Li at 1.97 Å
O ×8; neighbours 2 Mn at 1.91–1.94 Å, 1 Li at 1.92 Å, 1 Ga at 1.97 Å
O ×8; neighbours 2 Mn at 1.91 Å, 1 Li at 1.96 Å, 1 Ga at 1.98 Å
O ×8; neighbours 2 Mn at 1.92 Å, 1 Li at 1.96 Å, 1 Ga at 1.99 Å
Volume 136.9 Å³ per formula unit, formation energy -2.125 eV/atom